## Relaxed crystal structures (calculated, ±0.05 eV per atom)

Sr6FeTi3O14
Space group Amm2 (No. 38), 96 atoms in the conventional cell
Cell: a = 3.877 Å, b = 7.755 Å, c = 40.258 Å
Sr ×2 at 0.5000 0.0000 0.6568; neighbours 9 O at 2.47–2.74 Å
Sr ×2 at 0.5000 0.5000 0.6568; neighbours 9 O at 2.46–2.75 Å
Sr ×4 at 0.0000 0.2506 0.4086; neighbours 9 O at 2.48–2.75 Å
Sr ×4 at 0.0000 0.2499 0.5904; neighbours 9 O at 2.49–2.75 Å
Sr ×2 at 0.5000 0.0000 0.3425; neighbours 9 O at 2.48–2.75 Å
Sr ×2 at 0.5000 0.5000 0.3425; neighbours 9 O at 2.47–2.75 Å
Sr ×2 at 0.5000 0.0000 0.7497; neighbours 12 O at 2.74 Å
Sr ×2 at 0.5000 0.5000 0.7497; neighbours 12 O at 2.74 Å
Sr ×4 at 0.0000 0.2496 0.5018; neighbours 12 O at 2.68–2.77 Å
Ti ×4 at 0.0000 0.2500 0.2987; neighbours 6 O at 1.94–1.97 Å
Ti ×4 at 0.0000 0.2499 0.7005; neighbours 6 O at 1.94–1.98 Å
Ti ×2 at 0.5000 0.0000 0.4521; neighbours 6 O at 1.94–1.99 Å
Ti ×2 at 0.5000 0.5000 0.4523; neighbours 6 O at 1.94–1.97 Å
Fe ×2 at 0.5000 0.0000 0.5485; neighbours 6 O at 1.89–1.94 Å
Fe ×2 at 0.5000 0.5000 0.5486; neighbours 6 O at 1.90–1.97 Å
O ×2 at 0.5000 0.0000 0.5955; neighbours 1 Fe at 1.89 Å, 5 Sr at 2.47–2.75 Å
O ×2 at 0.5000 0.5000 0.5958; neighbours 1 Fe at 1.90 Å, 5 Sr at 2.46–2.75 Å
O ×4 at 0.0000 0.2499 0.3471; neighbours 1 Ti at 1.95 Å, 5 Sr at 2.48–2.75 Å
O ×4 at 0.0000 0.2495 0.6523; neighbours 1 Ti at 1.94 Å, 5 Sr at 2.49–2.75 Å
O ×2 at 0.5000 0.0000 0.4040; neighbours 1 Ti at 1.94 Å, 5 Sr at 2.48–2.75 Å
O ×2 at 0.5000 0.5000 0.4039; neighbours 1 Ti at 1.95 Å, 5 Sr at 2.47–2.74 Å
O ×4 at 0.0000 0.7499 0.7497; neighbours 2 Ti at 1.97 Å, 4 Sr at 2.74 Å
O ×2 at 0.5000 0.0000 0.5014; neighbours 1 Fe at 1.90 Å, 1 Ti at 1.99 Å, 4 Sr at 2.74 Å
O ×2 at 0.5000 0.5000 0.5012; neighbours 1 Fe at 1.91 Å, 1 Ti at 1.97 Å, 4 Sr at 2.74 Å
O ×2 at 0.0000 0.0000 0.5480; neighbours 2 Fe at 1.94 Å, 4 Sr at 2.58–2.68 Å
O ×2 at 0.0000 0.5000 0.5479; neighbours 2 Fe at 1.94 Å, 4 Sr at 2.58–2.69 Å
O ×4 at 0.5000 0.2457 0.5480; neighbours 2 Fe at 1.91–1.97 Å, 4 Sr at 2.58–2.69 Å
O ×4 at 0.5000 0.2500 0.2980; neighbours 2 Ti at 1.94 Å, 4 Sr at 2.64–2.75 Å
O ×2 at 0.0000 0.0000 0.2980; neighbours 2 Ti at 1.94 Å, 4 Sr at 2.64–2.75 Å
O ×2 at 0.0000 0.5000 0.2980; neighbours 2 Ti at 1.94 Å, 4 Sr at 2.64–2.75 Å
O ×4 at 0.5000 0.2499 0.7013; neighbours 2 Ti at 1.94 Å, 4 Sr at 2.64–2.75 Å
O ×2 at 0.0000 0.0000 0.7013; neighbours 2 Ti at 1.94 Å, 4 Sr at 2.64–2.75 Å
O ×2 at 0.0000 0.5000 0.7013; neighbours 2 Ti at 1.94 Å, 4 Sr at 2.64–2.75 Å
O ×2 at 0.0000 0.0000 0.4529; neighbours 2 Ti at 1.94 Å, 4 Sr at 2.64–2.76 Å
O ×2 at 0.0000 0.5000 0.4528; neighbours 2 Ti at 1.94 Å, 4 Sr at 2.63–2.77 Å
O ×4 at 0.5000 0.2499 0.4528; neighbours 2 Ti at 1.94 Å, 4 Sr at 2.63–2.76 Å
Volume 302.6 Å³ per formula unit, formation energy −76.22 eV per formula unit

Tb3PO7
Space group C2/m (No. 12), 132 atoms in the conventional cell
Cell: a = 12.640 Å, b = 12.688 Å, c = 11.979 Å, β = 108.23 °
Tb ×8 at 0.8207 0.8457 0.7715; neighbours 7 O at 2.22–3.14 Å
Tb ×4 at 0.5000 0.8020 0.0000; neighbours 8 O at 2.28–2.88 Å
Tb ×8 at 0.4925 0.8248 0.6882; neighbours 8 O at 2.21–3.01 Å
Tb ×8 at 0.1818 0.1577 0.8861; neighbours 7 O at 2.23–2.55 Å
Tb ×8 at 0.6498 0.6761 0.5532; neighbours 7 O at 2.24–2.46 Å
P ×4 at 0.3292 0.0000 0.7308; neighbours 4 O at 1.53–1.56 Å
P ×4 at 0.0041 0.0000 0.3205; neighbours 4 O at 1.53–1.55 Å
P ×4 at 0.6583 0.0000 0.8909; neighbours 4 O at 1.53–1.55 Å
O ×8 at 0.3295 0.2772 0.9449; neighbours 4 Tb at 2.22–2.34 Å
O ×4 at 0.5720 0.0000 0.3215; neighbours 1 P at 1.56 Å, 2 Tb at 2.36 Å
O ×4 at 0.2951 0.0000 0.2143; neighbours 1 P at 1.55 Å, 2 Tb at 2.48 Å
O ×8 at 0.5883 0.9009 0.8859; neighbours 1 P at 1.53 Å, 2 Tb at 2.38–2.49 Å
O ×4 at 0.5000 0.7918 0.5000; neighbours 4 Tb at 2.32 Å
O ×8 at 0.6637 0.8997 0.1958; neighbours 1 P at 1.53 Å, 4 Tb at 2.55–3.14 Å
O ×4 at 0.9035 0.0000 0.2087; neighbours 1 P at 1.53 Å, 2 Tb at 2.38 Å
O ×4 at 0.7784 0.0000 0.3773; neighbours 1 P at 1.56 Å, 2 Tb at 2.46 Å
O ×8 at 0.4973 0.7089 0.8358; neighbours 4 Tb at 2.23–2.31 Å
O ×8 at 0.3249 0.2528 0.6111; neighbours 4 Tb at 2.26–2.32 Å
O ×4 at 0.1141 0.0000 0.2888; neighbours 1 P at 1.55 Å, 2 Tb at 2.33 Å
O ×4 at 0.2433 0.0000 0.9949; neighbours 1 P at 1.53 Å, 2 Tb at 2.38 Å
O ×8 at 0.6606 0.7576 0.7224; neighbours 4 Tb at 2.21–2.28 Å
O ×8 at 0.5034 0.5999 0.3911; neighbours 1 P at 1.53 Å, 3 Tb at 2.42–3.01 Å
Volume 152.1 Å³ per formula unit, formation energy −39.60 eV per formula unit

C2H12N14O
Space group P2/c (No. 13), 58 atoms in the conventional cell
Cell: a = 8.872 Å, b = 3.616 Å, c = 16.157 Å, β = 96.57 °
H ×4 at 0.9475 0.3132 0.3699; neighbours 1 N at 1.02 Å
H ×4 at 0.6362 0.4661 0.3269; neighbours 1 N at 1.03 Å
H ×4 at 0.7324 0.4732 0.4242; neighbours 1 N at 1.04 Å
H ×4 at 0.7744 0.7926 0.3516; neighbours 1 N at 1.05 Å
H ×4 at 0.5642 0.9177 0.7199; neighbours 1 O at 0.98 Å
H ×4 at 0.8585 0.3234 0.2751; neighbours 1 N at 1.02 Å
C ×4 at 0.6450 0.1618 0.5727; neighbours 3 N at 1.33–1.40 Å
N ×4 at 0.8569 0.4283 0.5931; neighbours 2 N at 1.32 Å
N ×4 at 0.5081 0.0034 0.5392; neighbours 1 N at 1.26 Å, 1 C at 1.40 Å
N ×4 at 0.6823 0.1626 0.6549; neighbours 1 N at 1.33 Å, 1 C at 1.33 Å
N ×4 at 0.7507 0.3254 0.5327; neighbours 1 N at 1.33 Å, 1 C at 1.34 Å
N ×4 at 0.8166 0.3301 0.6662; neighbours 2 N at 1.32 Å
N ×4 at 0.7395 0.5213 0.3612; neighbours 3 H at 1.03 Å, 1 N at 1.44 Å
N ×4 at 0.8461 0.2552 0.3353; neighbours 2 H at 1.02 Å, 1 N at 1.44 Å
O ×2 at 0.5000 0.7558 0.7500; neighbours 2 H at 0.98 Å
Volume 257.5 Å³ per formula unit, formation energy 2.08 eV per formula unit

Cs2UAs2O9
Space group Pmmn (No. 59), 56 atoms in the conventional cell, origin choice 2
Cell: a = 12.986 Å, b = 13.250 Å, c = 6.110 Å
Cs ×4 at 0.7500 0.0749 0.0167; neighbours 10 O at 3.08–3.38 Å
Cs ×4 at 0.5741 0.7500 0.9934; neighbours 12 O at 3.03–3.82 Å
U ×4 at 0.5000 0.0000 0.5000; neighbours 6 O at 1.79–2.29 Å
As ×4 at 0.3736 0.7500 0.4943; neighbours 4 O at 1.63–1.76 Å
As ×4 at 0.7500 0.8708 0.4979; neighbours 4 O at 1.63–1.76 Å
O ×4 at 0.3689 0.7500 0.2277; neighbours 1 As at 1.63 Å, 3 Cs at 3.03–3.16 Å
O ×8 at 0.6452 0.9207 0.3779; neighbours 1 As at 1.68 Å, 1 U at 2.28 Å, 2 Cs at 3.30–3.39 Å
O ×4 at 0.7500 0.8677 0.7647; neighbours 1 As at 1.63 Å, 3 Cs at 3.10–3.15 Å
O ×2 at 0.2500 0.7500 0.6140; neighbours 2 As at 1.76 Å, 2 Cs at 3.24 Å
O ×8 at 0.4284 0.8512 0.6132; neighbours 1 As at 1.68 Å, 1 U at 2.29 Å, 2 Cs at 3.28–3.38 Å
O ×2 at 0.7500 0.7500 0.3793; neighbours 2 As at 1.76 Å, 2 Cs at 3.28 Å
O ×8 at 0.4471 0.9855 0.2312; neighbours 1 U at 1.79 Å, 3 Cs at 3.08–3.82 Å
Volume 262.8 Å³ per formula unit, formation energy −32.17 eV per formula unit